# Relaxed crystal structures (computed, machine-learned potential, ±0.07 eV/atom)

### Na3La3TaP5SO24
Space group P1 (No. 1), 111 atoms in the conventional cell
Cell: a = 8.713 Å, b = 8.835 Å, c = 23.536 Å, α = 89.55 °, β = 89.11 °, γ = 60.91 °
Na: neighbours 4 to 9 O at 2.17–3.04 Å
La: neighbours 7 to 9 O at 2.30–3.34 Å
Ta: neighbours 6 O at 1.87–2.14 Å
P: neighbours 4 O at 1.50–1.60 Å
S: neighbours 4 O at 1.45–1.52 Å
O: neighbours 0 to 1 P at 1.50–1.60 Å, 0 to 3 La at 2.30–3.34 Å, 0 to 2 Na at 2.17–3.04 Å, 0 to 1 S at 1.45–1.52 Å, 0 to 1 Ta at 1.87–2.14 Å
Volume 527.7 Å³ per formula unit, formation energy -2.853 eV/atom

### LuC2
Space group I4/mmm (No. 139), 6 atoms in the conventional cell
Cell: a = 3.545 Å, c = 6.038 Å
Lu ×2 at 0.0000 0.0000 0.0000; neighbours 10 C at 2.37–2.59 Å, 12 Lu at 3.55–3.92 Å
C ×4 at 0.0000 0.0000 0.6076; neighbours 1 C at 1.30 Å, 5 Lu at 2.37–2.59 Å
Volume 37.9 Å³ per formula unit, formation energy -0.305 eV/atom
Same arrangement of atoms: ErC2, TbC2, DyC2, UC2

### CuCrTiS4
Space group P2/m (No. 10), 14 atoms in the conventional cell
Cell: a = 5.901 Å, b = 3.433 Å, c = 11.497 Å, β = 90.58 °
Ti ×2 at 0.9765 0.5000 0.2543; neighbours 6 S at 2.35–2.48 Å
Cr ×2 at 0.4883 0.0000 0.7545; neighbours 6 S at 2.39–2.43 Å
Cu ×1 at 0.0000 0.5000 0.0000; neighbours 6 S at 2.45–2.50 Å
Cu ×1 at 0.5000 0.0000 0.5000; neighbours 6 S at 2.43–2.51 Å
S ×2 at 0.3349 0.5000 0.8755; neighbours 1 Ti at 2.35 Å, 2 Cr at 2.39 Å, 1 Cu at 2.45 Å
S ×2 at 0.8339 0.0000 0.3785; neighbours 2 Ti at 2.39 Å, 1 Cu at 2.43 Å, 1 Cr at 2.43 Å
S ×2 at 0.8334 0.0000 0.8659; neighbours 1 Cr at 2.40 Å, 2 Ti at 2.48 Å, 2 Cu at 2.50 Å
S ×2 at 0.3406 0.5000 0.3630; neighbours 2 Cr at 2.41 Å, 1 Ti at 2.48 Å, 2 Cu at 2.51 Å
Volume 116.5 Å³ per formula unit, formation energy -1.018 eV/atom

### CoV2P2O10
Space group P2_1/c (No. 14), 30 atoms in the conventional cell
Cell: a = 7.255 Å, b = 7.248 Å, c = 7.396 Å, β = 120.04 °
V ×4 at 0.7635 0.7782 0.9590; neighbours 6 O at 1.64–2.32 Å
Co ×2 at 0.5000 0.0000 0.5000; neighbours 6 O at 2.04–2.08 Å
P ×4 at 0.7504 0.1235 0.2482; neighbours 4 O at 1.51–1.55 Å
O ×4 at 0.7407 0.6568 0.2368; neighbours 2 V at 1.64–2.32 Å, 1 Co at 2.08 Å
O ×4 at 0.9381 0.2523 0.3600; neighbours 1 P at 1.51 Å, 1 V at 1.90 Å
O ×4 at 0.7661 0.4918 0.5867; neighbours 1 P at 1.51 Å, 1 V at 1.91 Å
O ×4 at 0.4498 0.7513 0.8579; neighbours 1 P at 1.55 Å, 1 V at 2.02 Å, 1 Co at 2.04 Å
O ×4 at 0.2755 0.0031 0.5964; neighbours 1 P at 1.55 Å, 1 V at 2.03 Å, 1 Co at 2.08 Å
Volume 168.3 Å³ per formula unit, formation energy -2.403 eV/atom

### Li6CoCl8
Space group Fm-3m (No. 225), 60 atoms in the conventional cell
Cell: a = 10.125 Å
Li ×24 at 0.7500 0.7500 0.0000; neighbours 6 Cl at 2.53 Å
Co ×4 at 0.5000 0.0000 0.0000; neighbours 6 Cl at 2.44 Å
Cl ×8 at 0.2500 0.7500 0.7500; neighbours 6 Li at 2.53 Å
Cl ×24 at 0.0000 0.0000 0.7414; neighbours 1 Co at 2.44 Å, 4 Li at 2.53 Å
Volume 259.5 Å³ per formula unit, formation energy -1.917 eV/atom
Same arrangement of atoms: Li6MgBr8, Na6FeCl8, Li6MnF8, Li6VCl8

### Th3Au4
Space group R-3 (No. 148), 42 atoms in the conventional cell
Cell: a = 13.752 Å, c = 6.137 Å
Th ×18 at 0.9551 0.1663 0.7616; neighbours 9 Au at 2.98–3.40 Å, 9 Th at 3.55–4.59 Å
Au ×3 at 0.0000 0.0000 0.0000; neighbours 6 Th at 3.03 Å, 2 Au at 3.07 Å
Au ×3 at 0.3333 0.6667 0.1667; neighbours 2 Au at 3.07 Å, 6 Th at 3.10 Å
Au ×18 at 0.9431 0.2189 0.2814; neighbours 3 Au at 2.97–3.12 Å, 7 Th at 2.98–3.40 Å
Volume 167.5 Å³ per formula unit, formation energy -0.642 eV/atom
Same arrangement of atoms: Pr3Pt4, Nd3Pd4, Th3Pd4, Y3Pd4

### MgDy6Sb10O24
Space group P1 (No. 1), 41 atoms in the conventional cell
Cell: a = 9.238 Å, b = 9.395 Å, c = 9.535 Å, α = 110.48 °, β = 109.24 °, γ = 106.87 °
Dy ×1 at 0.2423 0.7423 0.4817; neighbours 8 O at 2.23–3.17 Å
Dy ×1 at 0.7332 0.5084 0.2668; neighbours 8 O at 2.21–3.15 Å
Dy ×1 at 0.5039 0.7612 0.2597; neighbours 8 O at 2.21–2.65 Å
Dy ×1 at 0.5386 0.2591 0.7883; neighbours 7 O at 2.24–2.96 Å
Dy ×1 at 0.7391 0.2428 0.5100; neighbours 8 O at 2.27–2.73 Å
Dy ×1 at 0.3005 0.5501 0.7929; neighbours 7 O at 2.18–2.51 Å
Mg ×1 at 0.0290 0.3495 0.4349; neighbours 4 O at 1.89–2.12 Å
Sb ×1 at 0.9878 0.9908 0.5224; neighbours 3 O at 1.92–2.00 Å
Sb ×1 at 0.2776 0.0174 0.3094; neighbours 4 O at 1.95–2.36 Å
Sb ×1 at 0.7439 0.7314 0.0334; neighbours 4 O at 1.94–2.29 Å
Sb ×1 at 0.6874 0.9462 0.6997; neighbours 3 O at 1.94–2.03 Å
Sb ×1 at 0.2789 0.2961 0.9872; neighbours 4 O at 1.95–2.29 Å
Sb ×1 at 0.4732 0.4840 0.5057; neighbours 4 O at 2.00–2.26 Å
Sb ×1 at 0.5058 0.0062 0.0177; neighbours 3 O at 1.99–2.02 Å
Sb ×1 at 0.0106 0.5461 0.9911; neighbours 3 O at 1.97–2.01 Å
Sb ×1 at 0.9840 0.6927 0.7018; neighbours 4 O at 1.95–2.27 Å
Sb ×1 at 0.8885 0.2359 0.0939; neighbours 2 O at 2.08 Å
O ×1 at 0.1695 0.9718 0.4610; neighbours 2 Sb at 1.99–2.10 Å, 1 Dy at 2.49 Å
O ×1 at 0.7910 0.7896 0.3029; neighbours 2 Sb at 2.00–2.29 Å, 2 Dy at 2.41–2.46 Å
O ×1 at 0.4756 0.4971 0.1935; neighbours 1 Sb at 1.95 Å, 2 Dy at 2.21–2.25 Å
O ×1 at 0.4886 0.9819 0.6964; neighbours 1 Sb at 1.95 Å, 2 Dy at 2.27 Å
O ×1 at 0.0010 0.6906 0.5025; neighbours 1 Sb at 1.95 Å, 2 Dy at 2.23–2.30 Å
O ×1 at 0.7136 0.5143 0.0256; neighbours 1 Sb at 1.95 Å, 2 Dy at 2.24–2.27 Å
O ×1 at 0.2966 0.8113 0.2965; neighbours 1 Sb at 1.96 Å, 2 Dy at 2.21–2.23 Å
O ×1 at 0.3205 0.3190 0.8049; neighbours 1 Sb at 1.97 Å, 2 Dy at 2.27 Å
O ×1 at 0.6932 0.9965 0.5207; neighbours 1 Sb at 1.94 Å, 2 Dy at 2.27 Å
O ×1 at 0.0323 0.4947 0.1824; neighbours 2 Sb at 2.01–2.08 Å, 2 Dy at 2.53–3.15 Å
O ×1 at 0.5129 0.7075 0.5034; neighbours 2 Sb at 2.03 Å, 2 Dy at 2.53–2.56 Å
O ×1 at 0.4655 0.2020 0.0030; neighbours 2 Sb at 2.02–2.14 Å, 2 Dy at 2.53–2.73 Å
O ×1 at 0.5603 0.5650 0.7554; neighbours 2 Sb at 2.00–2.22 Å, 2 Dy at 2.51–2.96 Å
O ×1 at 0.4954 0.0291 0.2293; neighbours 2 Sb at 1.99–2.36 Å, 2 Dy at 2.43–2.65 Å
O ×1 at 0.8143 0.3306 0.7947; neighbours 1 Sb at 1.97 Å, 2 Dy at 2.32–2.41 Å
O ×1 at 0.2112 0.5126 0.9874; neighbours 2 Sb at 1.98–2.29 Å, 2 Dy at 2.35–2.64 Å
O ×1 at 0.7154 0.5077 0.5164; neighbours 2 Sb at 2.15–2.18 Å, 2 Dy at 2.44–2.54 Å
O ×1 at 0.2760 0.8077 0.8430; neighbours 2 Sb at 1.99–2.27 Å, 2 Dy at 2.39–3.17 Å
O ×1 at 0.4860 0.1974 0.5223; neighbours 1 Sb at 1.95 Å, 2 Dy at 2.24–2.30 Å
O ×1 at 0.5353 0.7380 0.0329; neighbours 1 Sb at 1.94 Å, 2 Dy at 2.18–2.22 Å
O ×1 at 0.0094 0.4824 0.6537; neighbours 1 Sb at 1.97 Å, 1 Mg at 2.12 Å, 2 Dy at 2.34 Å
O ×1 at 0.8069 0.3069 0.2746; neighbours 1 Mg at 1.93 Å, 1 Sb at 2.08 Å, 2 Dy at 2.21–2.73 Å
O ×1 at 0.2553 0.5284 0.5378; neighbours 1 Mg at 1.90 Å, 2 Dy at 2.25–2.28 Å, 1 Sb at 2.26 Å
O ×1 at 0.9500 0.1574 0.4629; neighbours 1 Mg at 1.89 Å, 1 Sb at 1.92 Å, 1 Dy at 2.42 Å
Volume 650.5 Å³ per formula unit, formation energy -2.401 eV/atom

### SrMnBiNbO6
Space group F-43m (No. 216), 40 atoms in the conventional cell
Cell: a = 7.969 Å
Sr ×4 at 0.0000 0.0000 0.5000; neighbours 12 O at 2.82 Å
Mn ×4 at 0.7500 0.7500 0.7500; neighbours 6 O at 2.02 Å
Nb ×4 at 0.2500 0.7500 0.7500; neighbours 6 O at 1.96 Å
Bi ×4 at 0.5000 0.0000 0.5000; neighbours 12 O at 2.82 Å
O ×24 at 0.0036 0.2500 0.2500; neighbours 1 Nb at 1.96 Å, 1 Mn at 2.02 Å, 2 Bi at 2.82 Å, 2 Sr at 2.82 Å
Volume 126.5 Å³ per formula unit, formation energy -2.297 eV/atom
Same arrangement of atoms: NaSrTbFeO6, KNdHfSnO6, BaCaHfWO6, SrEuCrNbO6